Polymorphs of Cs2LiFeC6N6 (computed, ±2 kcal/mol)

1) Fm-3m, 305.6 Å³ per formula unit, relative energy 71.4 kcal/mol
   Cs: 12 N at 3.86 Å
   Fe: 6 N at 1.91 Å
   C: 1 N at 1.17 Å
   N: 1 C at 1.17 Å, 1 Fe at 1.91 Å, 4 Cs at 3.86 Å

2) R-3m, 286.8 Å³ per formula unit, relative energy 0.0 kcal/mol
   Cs: 12 N at 3.63–3.77 Å
   Li: 6 N at 2.15 Å
   Fe: 6 C at 1.92 Å
   C: 1 N at 1.17 Å, 1 Fe at 1.92 Å
   N: 1 C at 1.17 Å, 1 Li at 2.15 Å, 4 Cs at 3.63–3.77 Å